Crystal structure (computed, from a machine-learned potential, ±0.03 eV per atom)

### VO3
Space group P2_1/m (No. 11), 24 atoms in the conventional cell
Cell: a = 5.218 Å, b = 8.567 Å, c = 7.388 Å, β = 108.70 °
V ×4; neighbours 5 O at 1.57–2.08 Å
V ×2; neighbours 6 O at 1.58–2.72 Å
O ×4; neighbours 3 V at 1.91–1.93 Å
O ×4; neighbours 2 V at 1.74–1.86 Å
O ×2; neighbours 1 O at 1.33 Å, 3 V at 2.08–2.72 Å
O ×2; neighbours 1 V at 1.58 Å
O ×4; neighbours 1 V at 1.57 Å
O ×2; neighbours 1 O at 1.33 Å
Volume 52.1 Å³ per formula unit, formation energy -7.46 eV per formula unit